# Relaxed crystal structures (calculated, from a machine-learned potential, ±0.05 eV per atom)

### AuRe2Se
Space group F-43m (No. 216), 16 atoms in the conventional cell
Cell: a = 6.347 Å
Re ×4 at 0.0000 0.5000 0.5000; neighbours 4 Se at 2.75 Å, 4 Re at 2.75 Å
Re ×4 at 0.7500 0.7500 0.2500; neighbours 4 Au at 2.75 Å, 4 Re at 2.75 Å, 6 Se at 3.17 Å
Au ×4 at 0.0000 0.5000 0.0000; neighbours 4 Re at 2.75 Å, 4 Se at 2.75 Å
Se ×4 at 0.2500 0.2500 0.7500; neighbours 10 Re at 2.75–3.17 Å, 4 Au at 2.75 Å
Volume 63.9 Å³ per formula unit, formation energy 3.79 eV per formula unit
Same arrangement of atoms: Li2AgAs, KTl2Pb, CaMgCd2, LiYCd2

### Rh2AuSn
Space group Fm-3m (No. 225), 16 atoms in the conventional cell
Cell: a = 6.308 Å
Sn ×4 at 0.5000 0.5000 0.0000; neighbours 8 Rh at 2.73 Å, 6 Au at 3.15 Å
Rh ×8 at 0.2500 0.7500 0.2500; neighbours 4 Au at 2.73 Å, 4 Sn at 2.73 Å, 6 Rh at 3.15 Å
Au ×4 at 0.5000 0.5000 0.5000; neighbours 8 Rh at 2.73 Å, 6 Sn at 3.15 Å
Volume 62.7 Å³ per formula unit, formation energy -1.19 eV per formula unit
Same arrangement of atoms: Ta2MoRe, MgY2Os, ScMoTc2, ScRu2Ga

### Y2RhAu
Space group Fm-3m (No. 225), 16 atoms in the conventional cell
Cell: a = 6.958 Å
Y ×8 at 0.2500 0.7500 0.7500; neighbours 4 Rh at 3.01 Å, 4 Au at 3.01 Å, 6 Y at 3.48 Å
Rh ×4 at 0.0000 0.0000 0.0000; neighbours 8 Y at 3.01 Å
Au ×4 at 0.5000 0.5000 0.5000; neighbours 8 Y at 3.01 Å
Volume 84.2 Å³ per formula unit, formation energy -3.24 eV per formula unit
Same arrangement of atoms: LiAc2Si, Ca2TlIn, La2AgIn, Ba2AgBi

### RhAuZn2
Space group Fm-3m (No. 225), 16 atoms in the conventional cell
Cell: a = 6.091 Å
Zn ×8 at 0.7500 0.2500 0.7500; neighbours 4 Au at 2.64 Å, 4 Rh at 2.64 Å, 6 Zn at 3.05 Å
Rh ×4 at 0.5000 0.5000 0.0000; neighbours 8 Zn at 2.64 Å, 6 Au at 3.05 Å
Au ×4 at 0.0000 0.5000 0.0000; neighbours 8 Zn at 2.64 Å, 6 Rh at 3.05 Å
Volume 56.5 Å³ per formula unit, formation energy -1.51 eV per formula unit
Same arrangement of atoms: Sc2AgTl, RuCoGa2, Yb2PdAg, TaRu2Ge

### Sc2RuAu
Space group Fm-3m (No. 225), 16 atoms in the conventional cell
Cell: a = 6.536 Å
Sc ×8 at 0.7500 0.7500 0.2500; neighbours 4 Au at 2.83 Å, 4 Ru at 2.83 Å, 6 Sc at 3.27 Å
Ru ×4 at 0.5000 0.5000 0.0000; neighbours 8 Sc at 2.83 Å, 6 Au at 3.27 Å
Au ×4 at 0.5000 0.5000 0.5000; neighbours 8 Sc at 2.83 Å, 6 Ru at 3.27 Å
Volume 69.8 Å³ per formula unit, formation energy -2.66 eV per formula unit
Same arrangement of atoms: Pd2CdHg, Rh2AuSn, Mg2AgAu, NaPd2Bi

### Tm2RuAu
Space group Fm-3m (No. 225), 16 atoms in the conventional cell
Cell: a = 6.832 Å
Tm ×8 at 0.2500 0.2500 0.7500; neighbours 4 Ru at 2.96 Å, 4 Au at 2.96 Å, 6 Tm at 3.42 Å
Ru ×4 at 0.0000 0.0000 0.5000; neighbours 8 Tm at 2.96 Å, 6 Au at 3.42 Å
Au ×4 at 0.0000 0.0000 0.0000; neighbours 8 Tm at 2.96 Å, 6 Ru at 3.42 Å
Volume 79.7 Å³ per formula unit, formation energy -2.43 eV per formula unit
Same arrangement of atoms: TiCr2Re, HoAg2In, HoErPd2, Ti2TcRh

### Y2RuAu
Space group Fm-3m (No. 225), 16 atoms in the conventional cell
Cell: a = 6.932 Å
Y ×8 at 0.7500 0.7500 0.2500; neighbours 4 Au at 3.00 Å, 4 Ru at 3.00 Å, 6 Y at 3.47 Å
Ru ×4 at 0.5000 0.0000 0.0000; neighbours 8 Y at 3.00 Å, 6 Au at 3.47 Å
Au ×4 at 0.0000 0.0000 0.0000; neighbours 8 Y at 3.00 Å, 6 Ru at 3.47 Å
Volume 83.3 Å³ per formula unit, formation energy -2.21 eV per formula unit
Same arrangement of atoms: TaNbRe2, TaNbTc2, MgLuCd2, TbAg2Cd

### Au2S
Space group Pn-3m (No. 224), 6 atoms in the conventional cell, origin choice 2
Cell: a = 5.238 Å
Au ×4 at 0.5000 0.5000 0.0000; neighbours 2 S at 2.27 Å
S ×2 at 0.2500 0.2500 0.2500; neighbours 4 Au at 2.27 Å
Volume 71.9 Å³ per formula unit, formation energy 0.26 eV per formula unit
Same arrangement of atoms: Pd2O, Cu2O, Pt2O, Mg2P